## Crystal structure (calculated, ±1.2 kcal/mol per atom)

### Nb10Ge7
Space group P-3m1 (No. 164), 51 atoms in the conventional cell
Cell: a = 13.455 Å, c = 5.377 Å
Nb ×6 at 0.8249 0.9125 0.2279
Nb ×6 at 0.1584 0.5792 0.2715
Nb ×6 at 0.4914 0.2457 0.2722
Nb ×6 at 0.3344 0.0000 0.0000
Nb ×6 at 0.3324 0.0000 0.5000
Ge ×6 at 0.5942 0.7971 0.2423
Ge ×6 at 0.9276 0.4638 0.2488
Ge ×6 at 0.2608 0.1304 0.2547
Ge ×2 at 0.6667 0.3333 0.0014
Ge ×1 at 0.0000 0.0000 0.5000
Volume 281.1 Å³ per formula unit, formation energy −220 kcal/mol